Ternary oxides from PbO and oxides of group 4 (computed, ±1.9 kcal/mol)

Ti: reaction TiO2 + PbO ⟶ PbTiO3; energy per formula unit of product -6 kcal/mol. Zr: reaction ZrO2 + PbO ⟶ PbZrO3; energy per formula unit of product 5 kcal/mol. Hf: reaction HfO2 + PbO ⟶ PbHfO3; energy per formula unit of product 4 kcal/mol.

* * *

Ternary oxides from PbO and oxides of group 6 (±3 kcal/mol)

Cr: reaction CrO3 + 2 PbO → Pb2CrO5; reaction energy per formula unit formed -35 kcal/mol. Mo: reaction MoO3 + 2 PbO → Pb2MoO5; reaction energy per formula unit formed -21 kcal/mol. W: reaction WO3 + 2 PbO → Pb2WO5; reaction energy per formula unit formed -14 kcal/mol.